# Crystal structures (computed, from a machine-learned potential, ±5 kJ/mol per atom)

Li2LaAl
Space group Fm-3m (No. 225), 16 atoms in the conventional cell
Cell: a = 6.966 Å
Li ×8 at 0.2500 0.7500 0.7500; neighbours 4 La at 3.02 Å, 4 Al at 3.02 Å
La ×4 at 0.5000 0.0000 0.5000; neighbours 8 Li at 3.02 Å, 6 Al at 3.48 Å, 12 La at 4.93 Å
Al ×4 at 0.5000 0.5000 0.5000; neighbours 8 Li at 3.02 Å, 6 La at 3.48 Å
Volume 84.5 Å³ per formula unit, formation energy -79 kJ/mol
Same arrangement of atoms: PrAgHg2

LiLa4AlO8
Space group Cmmm (No. 65), 28 atoms in the conventional cell
Cell: a = 5.302 Å, b = 12.678 Å, c = 5.315 Å
Li ×2 at 0.5000 0.0000 0.5000; neighbours 6 O at 1.94–2.28 Å
La ×4 at 0.5000 0.6360 0.5000; neighbours 9 O at 2.34–2.71 Å
La ×4 at 0.0000 0.6360 0.0000; neighbours 9 O at 2.48–2.71 Å
Al ×2 at 0.5000 0.5000 0.0000; neighbours 6 O at 1.81–2.14 Å
O ×4 at 0.5000 0.8202 0.5000; neighbours 1 Li at 2.28 Å, 5 La at 2.34–2.71 Å
O ×4 at 0.0000 0.8315 0.0000; neighbours 1 Al at 2.14 Å, 5 La at 2.48–2.69 Å
O ×8 at 0.7566 0.0000 0.7601; neighbours 1 Al at 1.81 Å, 1 Li at 1.94 Å, 4 La at 2.54–2.56 Å
Volume 178.6 Å³ per formula unit, formation energy -4792 kJ/mol

---

# Crystal structures (±0.05 eV per atom)

LaLuAl4
Space group F-43m (No. 216), 24 atoms in the conventional cell
Cell: a = 7.933 Å
La ×4 at 0.2500 0.2500 0.2500; neighbours 12 Al at 3.29 Å, 4 Lu at 3.44 Å
Lu ×4 at 0.0000 0.0000 0.5000; neighbours 12 Al at 3.29 Å, 4 La at 3.44 Å
Al ×16 at 0.8748 0.3748 0.3748; neighbours 6 Al at 2.80 Å, 3 Lu at 3.29 Å, 3 La at 3.29 Å
Volume 124.8 Å³ per formula unit, formation energy -2.95 eV per formula unit

Mg16LaAl12
Space group R3m (No. 160), 87 atoms in the conventional cell
Cell: a = 15.116 Å, c = 8.939 Å
La ×3 at 0.6667 0.3333 0.7054; neighbours 7 Mg at 3.14–3.56 Å, 9 Al at 3.26–3.28 Å
Mg ×9 at 0.1114 0.2227 0.5021; neighbours 5 Al at 2.78–3.21 Å, 7 Mg at 3.10–3.41 Å, 1 La at 3.14 Å
Mg ×3 at 0.6667 0.3333 0.3270; neighbours 12 Al at 3.14–3.25 Å, 3 Mg at 3.16 Å, 1 La at 3.38 Å
Mg ×9 at 0.1145 0.2289 0.8830; neighbours 6 Al at 3.05–3.12 Å, 5 Mg at 3.05–3.41 Å
Mg ×9 at 0.8665 0.7329 0.4493; neighbours 5 Al at 2.88–3.17 Å, 7 Mg at 3.05–3.28 Å, 1 La at 3.56 Å
Mg ×18 at 0.0323 0.3596 0.3607; neighbours 4 Al at 2.92–3.20 Å, 7 Mg at 3.06–3.17 Å
Al ×9 at 0.2123 0.4245 0.5997; neighbours 3 Al at 2.66–2.75 Å, 8 Mg at 2.78–3.22 Å
Al ×9 at 0.9385 0.8770 0.6921; neighbours 3 Al at 2.66–2.79 Å, 6 Mg at 2.88–3.14 Å, 1 La at 3.28 Å
Al ×18 at 0.0027 0.1853 0.1819; neighbours 3 Al at 2.72–2.84 Å, 7 Mg at 2.92–3.25 Å, 1 La at 3.26 Å
Volume 589.6 Å³ per formula unit, formation energy -2.23 eV per formula unit

Mg14LaAl
Space group P-6m2 (No. 187), 16 atoms in the conventional cell
Cell: a = 6.506 Å, c = 10.294 Å
La ×1 at 0.6667 0.3333 0.5000; neighbours 12 Mg at 3.25–3.28 Å
Mg ×3 at 0.6582 0.8291 0.0000; neighbours 10 Mg at 3.10–3.34 Å, 2 Al at 3.25 Å
Mg ×3 at 0.6831 0.8415 0.5000; neighbours 10 Mg at 3.09–3.41 Å, 2 La at 3.25 Å
Mg ×6 at 0.8327 0.1673 0.2378; neighbours 1 Al at 3.08 Å, 10 Mg at 3.10–3.27 Å, 1 La at 3.28 Å
Mg ×2 at 0.3333 0.6667 0.2626; neighbours 12 Mg at 3.14–3.27 Å
Al ×1 at 0.6667 0.3333 0.0000; neighbours 12 Mg at 3.08–3.25 Å
Volume 377.4 Å³ per formula unit, formation energy 0.22 eV per formula unit

Mg6LaAl
Space group Pm (No. 6), 8 atoms in the conventional cell
Cell: a = 6.383 Å, b = 4.887 Å, c = 6.544 Å, β = 108.20 °
La ×1 at 0.6387 0.5000 0.4069; neighbours 12 Mg at 3.19–4.16 Å, 2 Al at 3.22 Å, 2 La at 4.89 Å
Mg ×1 at 0.3201 0.0000 0.0935; neighbours 8 Mg at 3.06–3.28 Å, 1 Al at 3.11 Å, 2 La at 3.42 Å
Mg ×1 at 0.8425 0.0000 0.1843; neighbours 6 Mg at 2.96–3.28 Å, 1 Al at 3.25 Å, 2 La at 3.31 Å
Mg ×1 at 0.3570 0.0000 0.6049; neighbours 8 Mg at 3.21–3.40 Å, 2 Al at 3.24–3.26 Å, 2 La at 3.51 Å
Mg ×1 at 0.1589 0.5000 0.8052; neighbours 2 Al at 2.94 Å, 8 Mg at 3.06–3.35 Å, 2 La at 3.52–4.16 Å
Mg ×1 at 0.6772 0.5000 0.9083; neighbours 7 Mg at 3.03–3.40 Å, 2 La at 3.21–3.35 Å
Mg ×1 at 0.1152 0.5000 0.2933; neighbours 9 Mg at 2.96–3.29 Å, 2 La at 3.19–3.35 Å
Al ×1 at 0.8903 0.0000 0.7037; neighbours 6 Mg at 2.94–3.26 Å, 2 La at 3.22 Å
Volume 193.9 Å³ per formula unit, formation energy -0.47 eV per formula unit